## Relaxed crystal structures (computed, ±0.05 eV/atom)

NbFe3
Space group Fm-3m (No. 225), 16 atoms in the conventional cell
Cell: a = 5.917 Å
Nb ×4 at 0.0000 0.0000 0.0000; neighbours 14 Fe at 2.56–2.96 Å
Fe ×8 at 0.2500 0.7500 0.2500; neighbours 10 Fe at 2.56–2.96 Å, 4 Nb at 2.56 Å
Fe ×4 at 0.0000 0.5000 0.0000; neighbours 8 Fe at 2.56 Å, 6 Nb at 2.96 Å
Volume 51.8 Å³ per formula unit, formation energy -0.047 eV/atom

NbFe2
Space group Fd-3m (No. 227), 24 atoms in the conventional cell, origin choice 2
Cell: a = 6.830 Å
Nb ×8 at 0.1250 0.6250 0.1250; neighbours 12 Fe at 2.83 Å, 4 Nb at 2.96 Å
Fe ×16 at 0.7500 0.7500 0.0000; neighbours 6 Fe at 2.41 Å, 6 Nb at 2.83 Å
Volume 39.8 Å³ per formula unit, formation energy -0.121 eV/atom

Ni2Fe3NbP6O24
Space group R3 (No. 146), 108 atoms in the conventional cell
Cell: a = 8.537 Å, c = 20.369 Å
Nb ×3 at 0.6667 0.3333 0.4769; neighbours 6 O at 1.89–2.03 Å
Fe ×3 at 0.6667 0.3333 0.1877; neighbours 6 O at 1.90–2.06 Å
Fe ×3 at 0.6667 0.3333 0.9765; neighbours 6 O at 1.91–2.07 Å
Fe ×3 at 0.6667 0.3333 0.6904; neighbours 6 O at 1.92–2.04 Å
Ni ×3 at 0.6667 0.3333 0.3298; neighbours 6 O at 2.07–2.18 Å
Ni ×3 at 0.6667 0.3333 0.8324; neighbours 6 O at 2.11 Å
P ×9 at 0.3339 0.9679 0.9194; neighbours 4 O at 1.50–1.58 Å
P ×9 at 0.7084 0.0039 0.7494; neighbours 4 O at 1.50–1.58 Å
O ×9 at 0.6632 0.1338 0.0208; neighbours 1 P at 1.50 Å, 1 Fe at 1.91 Å
O ×9 at 0.1668 0.9884 0.9250; neighbours 1 P at 1.53 Å, 1 Fe at 2.06 Å, 1 Ni at 2.07 Å
O ×9 at 0.6542 0.5168 0.5246; neighbours 1 P at 1.58 Å, 1 Nb at 1.89 Å
O ×9 at 0.5030 0.1496 0.9060; neighbours 1 P at 1.53 Å, 1 Fe at 2.07 Å, 1 Ni at 2.11 Å
O ×9 at 0.4624 0.3170 0.1439; neighbours 1 P at 1.50 Å, 1 Fe at 1.90 Å
O ×9 at 0.5114 0.8354 0.7420; neighbours 1 P at 1.58 Å, 1 Nb at 2.03 Å, 1 Ni at 2.18 Å
O ×9 at 0.6855 0.1695 0.7590; neighbours 1 P at 1.53 Å, 1 Fe at 2.04 Å, 1 Ni at 2.11 Å
O ×9 at 0.4654 0.1399 0.6453; neighbours 1 P at 1.50 Å, 1 Fe at 1.92 Å
Volume 428.6 Å³ per formula unit, formation energy -2.267 eV/atom

FeNbO4
Space group P2/c (No. 13), 12 atoms in the conventional cell
Cell: a = 4.627 Å, b = 5.602 Å, c = 4.972 Å, β = 90.46 °
Nb ×2 at 0.0000 0.1830 0.2500; neighbours 6 O at 1.88–2.14 Å
Fe ×2 at 0.5000 0.6692 0.2500; neighbours 6 O at 1.95–2.08 Å
O ×4 at 0.7312 0.6146 0.9169; neighbours 1 Nb at 1.88 Å, 2 Fe at 2.00–2.08 Å
O ×4 at 0.7739 0.1128 0.9228; neighbours 1 Fe at 1.95 Å, 2 Nb at 1.97–2.14 Å
Volume 64.4 Å³ per formula unit, formation energy -2.391 eV/atom

FeNbO3
Space group Pm-3m (No. 221), 5 atoms in the conventional cell
Cell: a = 3.933 Å
Nb ×1 at 0.0000 0.0000 0.0000; neighbours 6 O at 1.97 Å
Fe ×1 at 0.5000 0.5000 0.5000
O ×3 at 0.0000 0.0000 0.5000; neighbours 2 Nb at 1.97 Å
Volume 60.8 Å³ per formula unit, formation energy -1.735 eV/atom

FeNbO4
Space group P4_322 (No. 95), 24 atoms in the conventional cell
Cell: a = 6.065 Å, c = 8.359 Å
Nb ×4 at 0.2074 0.5000 0.2500; neighbours 6 O at 1.84–2.20 Å
Fe ×4 at 0.2638 0.2638 0.6250; neighbours 4 O at 1.85–1.90 Å
O ×8 at 0.0074 0.2752 0.2734; neighbours 1 Nb at 1.84 Å, 1 Fe at 1.85 Å
O ×8 at 0.2774 0.4919 0.0170; neighbours 1 Fe at 1.90 Å, 2 Nb at 1.99–2.20 Å
Volume 76.9 Å³ per formula unit, formation energy -2.259 eV/atom

FeNbO4
Space group Pnc2 (No. 30), 12 atoms in the conventional cell
Cell: a = 4.958 Å, b = 4.649 Å, c = 5.607 Å
Nb ×2 at 0.5000 0.0000 0.6853; neighbours 6 O at 1.88–2.16 Å
Fe ×2 at 0.0000 0.0000 0.3288; neighbours 6 O at 1.98–2.09 Å
O ×4 at 0.1793 0.2258 0.6088; neighbours 1 Nb at 1.95 Å, 2 Fe at 1.98–2.09 Å
O ×4 at 0.6679 0.2705 0.8842; neighbours 2 Nb at 1.88–2.16 Å, 1 Fe at 1.99 Å
Volume 64.6 Å³ per formula unit, formation energy -2.372 eV/atom

FeNbO4
Space group Pna2_1 (No. 33), 24 atoms in the conventional cell
Cell: a = 5.589 Å, b = 9.281 Å, c = 4.987 Å
Nb ×4 at 0.5773 0.8708 0.7674; neighbours 6 O at 1.88–2.17 Å
Fe ×4 at 0.9258 0.8823 0.2450; neighbours 6 O at 1.89–2.14 Å
O ×4 at 0.1397 0.7400 0.0755; neighbours 1 Nb at 1.88 Å, 2 Fe at 1.97–2.14 Å
O ×4 at 0.3749 0.7405 0.5798; neighbours 2 Nb at 1.90–2.17 Å, 1 Fe at 2.04 Å
O ×4 at 0.6346 0.9911 0.4198; neighbours 2 Nb at 1.90–2.09 Å, 1 Fe at 2.10 Å
O ×4 at 0.8619 0.9863 0.9117; neighbours 2 Fe at 1.89–1.96 Å, 1 Nb at 2.05 Å
Volume 64.7 Å³ per formula unit, formation energy -2.367 eV/atom


## Relaxed crystal structure (±0.7 kcal/mol per atom)

FeNbO4
Space group I-4m2 (No. 119), 12 atoms in the conventional cell
Cell: a = 3.858 Å, c = 9.815 Å
Nb ×2 at 0.0000 0.0000 0.5000; neighbours 6 O at 1.96–1.98 Å
Fe ×2 at 0.5000 0.0000 0.7500; neighbours 6 O at 1.99–2.09 Å
O ×4 at 0.5000 0.0000 0.5371; neighbours 2 Nb at 1.96 Å, 1 Fe at 2.09 Å
O ×4 at 0.0000 0.0000 0.7015; neighbours 1 Nb at 1.98 Å, 2 Fe at 1.99 Å
Volume 73.0 Å³ per formula unit, formation energy -322 kcal/mol
Same arrangement of atoms: MnTiO4